Crystal structure (calculated, machine-learned potential, ±0.03 eV/atom)

### CuNdSO
Space group P4/nmm (No. 129), 8 atoms in the conventional cell, origin choice 2
Cell: a = 3.888 Å, c = 8.341 Å
Nd ×2 at 0.2500 0.2500 0.1460
Cu ×2 at 0.2500 0.7500 0.5000
S ×2 at 0.2500 0.2500 0.6701
O ×2 at 0.2500 0.7500 0.0000
Volume 63.0 Å³ per formula unit, formation energy -2.302 eV/atom
Same arrangement of atoms: CuBiSeO, CuLaSeO, CuCeSO, BaCuSF